# Relaxed crystal structures (calculated, from a machine-learned potential, ±0.05 eV per atom)

Sm4Co3B6
Space group R-3m (No. 166), 39 atoms in the conventional cell
Cell: a = 5.302 Å, c = 22.237 Å
Sm ×6 at 0.6667 0.3333 0.0767; neighbours 6 B at 2.67 Å, 7 Sm at 3.06–4.58 Å, 7 Co at 3.16–3.50 Å
Sm ×6 at 0.3333 0.6667 0.2571; neighbours 6 B at 2.67 Å, 8 Sm at 3.06–4.57 Å, 6 Co at 3.17–3.50 Å
Co ×3 at 0.6667 0.3333 0.3333; neighbours 2 Co at 2.50 Å, 12 Sm at 3.50 Å
Co ×6 at 0.6667 0.3333 0.2209; neighbours 6 B at 2.14 Å, 1 Co at 2.50 Å, 7 Sm at 3.16–3.21 Å
B ×18 at 0.6654 0.6667 0.1667; neighbours 3 B at 1.76–1.78 Å, 2 Co at 2.14 Å, 4 Sm at 2.67 Å
Volume 180.4 Å³ per formula unit, formation energy -5.22 eV per formula unit

Sm2Co5B2
Space group P6_3/mmc (No. 194), 36 atoms in the conventional cell
Cell: a = 5.118 Å, c = 19.985 Å
Sm ×4 at 0.3333 0.6667 0.4774; neighbours 12 Co at 2.98–3.06 Å, 7 Sm at 3.04–4.93 Å
Sm ×4 at 0.3333 0.6667 0.3252; neighbours 12 Co at 2.90–2.97 Å, 6 B at 2.95 Å, 5 Sm at 3.00–4.93 Å
Co ×2 at 0.0000 0.0000 0.5000; neighbours 6 Co at 2.57 Å, 6 Sm at 2.99 Å
Co ×6 at 0.8326 0.1674 0.2500; neighbours 4 B at 2.08–2.10 Å, 6 Co at 2.55–2.87 Å, 4 Sm at 2.97 Å
Co ×12 at 0.8369 0.1631 0.3937; neighbours 2 B at 2.03 Å, 6 Co at 2.50–2.87 Å, 5 Sm at 2.90–3.06 Å
B ×4 at 0.0000 0.0000 0.3226; neighbours 6 Co at 2.03–2.08 Å, 3 Sm at 2.96 Å
B ×4 at 0.3333 0.6667 0.6750; neighbours 6 Co at 2.04–2.10 Å, 3 Sm at 2.95 Å
Volume 113.3 Å³ per formula unit, formation energy -3.02 eV per formula unit

Co21B6Sn2
Space group Fm-3m (No. 225), 116 atoms in the conventional cell
Cell: a = 10.539 Å
Co ×4 at 0.0000 0.0000 0.5000; neighbours 12 Co at 2.51 Å
Co ×32 at 0.8851 0.8851 0.1149; neighbours 3 B at 2.06 Å, 12 Co at 2.42–3.42 Å, 1 Sn at 2.47 Å
Co ×48 at 0.6682 0.6682 0.5000; neighbours 2 B at 2.11 Å, 10 Co at 2.44–2.65 Å, 2 Sn at 2.90 Å
Sn ×8 at 0.2500 0.2500 0.2500; neighbours 16 Co at 2.47–2.90 Å
B ×24 at 0.0000 0.0000 0.2240; neighbours 8 Co at 2.06–2.11 Å
Volume 292.6 Å³ per formula unit, formation energy -4.76 eV per formula unit

TaCoB2
Space group Pnma (No. 62), 16 atoms in the conventional cell
Cell: a = 5.971 Å, b = 3.106 Å, c = 8.150 Å
Ta ×4 at 0.6356 0.2500 0.3689; neighbours 9 B at 2.40–2.54 Å, 5 Co at 2.70–2.93 Å, 6 Ta at 3.10–3.56 Å
Co ×4 at 0.4942 0.2500 0.8850; neighbours 5 B at 2.01–2.12 Å, 4 Co at 2.43–3.11 Å, 5 Ta at 2.70–2.93 Å
B ×4 at 0.7357 0.2500 0.0758; neighbours 2 B at 1.83 Å, 3 Co at 2.10–2.12 Å, 4 Ta at 2.42–2.46 Å
B ×4 at 0.6654 0.2500 0.6694; neighbours 2 B at 1.83 Å, 2 Co at 2.01–2.03 Å, 5 Ta at 2.40–2.54 Å
Volume 37.8 Å³ per formula unit, formation energy -2.57 eV per formula unit